## Lowest-energy products of mixtures of solids, 0 K (computed)

CrCl3 + Pd: no products of lower energy found
3 MgBr2 + 5 Lu → 2 LuBr3 + 3 MgLu   -39 ± 30 kJ/mol
TlF + CF4: no products of lower energy found
NdF3 + Hg: no products of lower energy found

* * *

3 WTe2 + 4 Er → 3 W + 2 Er2Te3   −1458 ± 50 kJ/mol
MnO2 + Ag → AgMnO2   −5 ± 8 kJ/mol

* * *

ThBr4 + Bi: no products of lower energy found
TlBr + LuBr3: no products of lower energy found
ThCl4 + Tl: no products of lower energy found
SbF5 + 5 K ⟶ Sb + 5 KF   -15.48 ± 0.2 eV
CoS + Mg ⟶ Co + MgS   -2.64 ± 0.1 eV
GeSe2 + WSe2: no products of lower energy found
Ga2Te3 + 3 Mg ⟶ 2 Ga + 3 MgTe   -4.41 ± 0.3 eV
Ga2S3 + Pm2S3: no products of lower energy found
Fe2O3 + PbO2: no products of lower energy found
SbF3 + Ho ⟶ Sb + HoF3   -7.98 ± 0.1 eV

* * *

NaI + ZrI4: no products of lower energy found
7 Y2Te3 + 15 CrTe3 -> 3 Cr5Te8 + 14 YTe3   -49 ± 30 kcal/mol
BF3 + Sm -> B + SmF3   -125 ± 2 kcal/mol

* * *

3 CuF2 + 2 Ce ⟶ 3 Cu + 2 CeF3   -18.65 ± 0.2 eV
FeI2 + BI3: no products of lower energy found
3 GeS2 + 4 Pd ⟶ Pd2Ge + 2 PdGeS3   -2.34 ± 0.4 eV
Tm2Se3 + Er2Se3: no products of lower energy found
8 MnCl2 + 11 Ti ⟶ Ti7Cl16 + 4 TiMn2   -3.73 ± 0.7 eV
AgF + Cs ⟶ Ag + CsF   -3.64 ± 0.06 eV
ZnF2 + RuF3: no products of lower energy found
MnTe + Bi: no products of lower energy found
BaCl2 + Al: no products of lower energy found
LiI + Ag: no products of lower energy found

* * *

3 AgI + Pm -> 3 Ag + PmI3
Formation energies (eV): AgI -0.646; Pm 0.000; Ag 0.000; PmI3 -6.229.
ΔE = 3×(0.000) + 1×(-6.229) − 3×(-0.646) − 1×(0.000) ≈ -4.29 ± 0.14 eV

SrCl2 + HoCl3: no products of lower energy found

CdBr2 + Ta: no products of lower energy found

SnCl4 + CCl4: no products of lower energy found

MoSe2 + 2 Mn -> Mo + 2 MnSe
Formation energies (eV): MoSe2 -2.290; Mn 0.000; Mo 0.000; MnSe -1.915.
ΔE = 1×(0.000) + 2×(-1.915) − 1×(-2.290) − 2×(0.000) ≈ -1.54 ± 0.19 eV

CCl4 + HoCl3: no products of lower energy found